Crystal structures (computed, from a machine-learned potential, ±1.2 kcal/mol per atom)

### Na7Mn16O32
Space group P1 (No. 1), 55 atoms in the conventional cell
Cell: a = 8.369 Å, b = 8.611 Å, c = 10.253 Å, α = 114.30 °, β = 113.83 °, γ = 90.21 °
Na ×1 at 0.4365 0.6939 0.1305
Na ×1 at 0.8021 0.0558 0.3631
Na ×1 at 0.3206 0.5619 0.3779
Na ×1 at 0.6985 0.4356 0.6281
Na ×1 at 0.1908 0.9378 0.6264
Na ×1 at 0.0647 0.8121 0.8809
Na ×1 at 0.5575 0.3178 0.8682
Mn ×1 at 0.5053 0.0014 0.9993
Mn ×1 at 0.7565 0.7483 0.0008
Mn ×1 at 0.2481 0.2547 0.0044
Mn ×1 at 0.0026 0.4933 0.0120
Mn ×1 at 0.6240 0.3728 0.2424
Mn ×1 at 0.3685 0.1361 0.2489
Mn ×1 at 0.1251 0.8813 0.2519
Mn ×1 at 0.8726 0.6180 0.2490
Mn ×1 at 0.5023 0.0135 0.5069
Mn ×1 at 0.9901 0.4855 0.4883
Mn ×1 at 0.7542 0.7493 0.5056
Mn ×1 at 0.2403 0.2574 0.4856
Mn ×1 at 0.3754 0.6188 0.7472
Mn ×1 at 0.8743 0.1295 0.7586
Mn ×1 at 0.6400 0.8749 0.7590
Mn ×1 at 0.1143 0.3717 0.7448
O ×1 at 0.7783 0.5293 0.0194
O ×1 at 0.2773 0.0358 0.0154
O ×1 at 0.4793 0.2620 0.0174
O ×1 at 0.0006 0.7301 0.0262
O ×1 at 0.8834 0.8360 0.2332
O ×1 at 0.3848 0.3463 0.2298
O ×1 at 0.5940 0.1418 0.2254
O ×1 at 0.0878 0.6153 0.2345
O ×1 at 0.1539 0.1420 0.2623
O ×1 at 0.3671 0.9238 0.2693
O ×1 at 0.6517 0.6109 0.2710
O ×1 at 0.8583 0.3993 0.2545
O ×1 at 0.9723 0.7105 0.4807
O ×1 at 0.4596 0.2479 0.4732
O ×1 at 0.7573 0.4787 0.4650
O ×1 at 0.2557 0.0289 0.4810
O ×1 at 0.0162 0.2694 0.4859
O ×1 at 0.7405 0.0178 0.5319
O ×1 at 0.2324 0.4931 0.5158
O ×1 at 0.5435 0.7709 0.5327
O ×1 at 0.8581 0.8979 0.7383
O ×1 at 0.3333 0.3814 0.7189
O ×1 at 0.0933 0.5744 0.7131
O ×1 at 0.6370 0.0924 0.7420
O ×1 at 0.1145 0.1590 0.7743
O ×1 at 0.6571 0.6679 0.7792
O ×1 at 0.9009 0.3626 0.7821
O ×1 at 0.4153 0.8586 0.7691
O ×1 at 0.7351 0.9663 0.9908
O ×1 at 0.0071 0.2579 0.9891
O ×1 at 0.2232 0.4741 0.0082
O ×1 at 0.5201 0.7332 0.9738
Volume 603.1 Å³ per formula unit, formation energy -2455 kcal/mol

### Zr5Bi3
Space group P6_3/mcm (No. 193), 16 atoms in the conventional cell
Cell: a = 8.572 Å, c = 5.817 Å
Zr ×4 at 0.3333 0.6667 0.5000
Zr ×6 at 0.2500 0.0000 0.7500
Bi ×6 at 0.6119 0.0000 0.7500
Volume 185.1 Å³ per formula unit, formation energy -84 kcal/mol

### Co2H21N6S3O12
Space group P2_1/c (No. 14), 176 atoms in the conventional cell
Cell: a = 10.855 Å, b = 9.287 Å, c = 15.779 Å, β = 116.97 °
Co ×4 at 0.2645 0.4564 0.7610
Co ×4 at 0.0013 0.4671 0.6746
H ×4 at 0.1291 0.3737 0.8359
H ×4 at 0.1437 0.6801 0.7057
H ×4 at 0.1361 0.3330 0.6139
H ×4 at 0.3534 0.5914 0.6655
H ×4 at 0.3952 0.6773 0.7677
H ×4 at 0.4846 0.5371 0.7617
H ×4 at 0.3838 0.3892 0.9306
H ×4 at 0.3356 0.5606 0.9210
H ×4 at 0.4750 0.5171 0.9115
H ×4 at 0.4620 0.2812 0.8201
H ×4 at 0.3891 0.2938 0.7023
H ×4 at 0.3168 0.1978 0.7550
H ×4 at 0.9288 0.4882 0.8041
H ×4 at 0.7882 0.4737 0.7026
H ×4 at 0.8750 0.6267 0.7320
H ×4 at 0.9588 0.6812 0.5724
H ×4 at 0.8087 0.8680 0.0674
H ×4 at 0.8725 0.5469 0.5055
H ×4 at 0.8825 0.2329 0.6566
H ×4 at 0.9229 0.2517 0.5688
H ×4 at 0.7843 0.3295 0.5640
S ×4 at 0.4676 0.4057 0.5230
S ×4 at 0.2104 0.0734 0.5459
S ×4 at 0.2649 0.8749 0.6195
N ×4 at 0.3875 0.5792 0.7367
N ×4 at 0.3775 0.4839 0.8958
N ×4 at 0.3702 0.2898 0.7600
N ×4 at 0.8851 0.5169 0.7342
N ×4 at 0.8989 0.5951 0.5696
N ×4 at 0.8851 0.3053 0.6083
O ×4 at 0.1259 0.3450 0.7756
O ×4 at 0.1374 0.6089 0.7488
O ×4 at 0.1356 0.4342 0.6300
O ×4 at 0.1397 0.7987 0.6046
O ×4 at 0.3440 0.8042 0.5780
O ×4 at 0.3477 0.9200 0.7175
O ×4 at 0.3464 0.1350 0.5748
O ×4 at 0.1288 0.1481 0.5841
O ×4 at 0.1364 0.0399 0.4453
O ×4 at 0.3954 0.4596 0.5744
O ×4 at 0.3756 0.3340 0.4340
O ×4 at 0.5940 0.3273 0.5803
Volume 354.4 Å³ per formula unit, formation energy -860 kcal/mol

---

Crystal structures (±0.9 kcal/mol per atom)

Rb6U2W4O21
Space group P-1 (No. 2), 132 atoms in the conventional cell
Cell: a = 10.104 Å, b = 12.965 Å, c = 18.696 Å, α = 98.33 °, β = 96.65 °, γ = 104.11 °
Rb: neighbours 8 to 12 O at 2.70–3.76 Å
U: neighbours 7 O at 1.80–2.43 Å
W: neighbours 4 to 5 O at 1.74–2.48 Å
O: neighbours 0 to 1 W at 1.74–2.48 Å, 1 to 4 Rb at 2.70–3.76 Å, 0 to 2 U at 1.80–2.43 Å
Volume 580.3 Å³ per formula unit, formation energy -1958 kcal/mol

Rb3Pr2N9O27
Space group P4_332 (No. 212), 164 atoms in the conventional cell
Cell: a = 13.676 Å
Rb ×12 at 0.3060 0.9440 0.1250
Pr ×8 at 0.5553 0.0553 0.4447
N ×24 at 0.8595 0.0943 0.0780
N ×12 at 0.8750 0.9841 0.7341
O ×24 at 0.1759 0.6554 0.3668
O ×24 at 0.6741 0.0717 0.7459
O ×24 at 0.0961 0.4012 0.7440
O ×12 at 0.7001 0.1250 0.5499
O ×24 at 0.9355 0.0470 0.1006
Volume 639.4 Å³ per formula unit, formation energy -996 kcal/mol

MgPr2Ti2S2O5
Space group I-4m2 (No. 119), 24 atoms in the conventional cell
Cell: a = 3.853 Å, c = 28.092 Å
Pr ×4 at 0.5000 0.0000 0.3866
Mg ×2 at 0.5000 0.5000 0.5000
Ti ×4 at 0.0000 0.5000 0.3145
S ×4 at 0.5000 0.0000 0.5550
O ×4 at 0.0000 0.0000 0.3424
O ×4 at 0.5000 0.5000 0.6573
O ×2 at 0.5000 0.0000 0.7500
Volume 208.5 Å³ per formula unit, formation energy -797 kcal/mol